ECuSb2 (P4/nmm), E = La, Sm, Gd, Tb, Ho, Er and Tm (computed, ±0.05 eV per atom)

compound,a (Å),c (Å),volume per formula unit (Å³),energy of formation (eV per formula unit)
LaCuSb2,4.335,10.342,97.2,-3.53
SmCuSb2,4.274,9.943,90.8,-3.33
GdCuSb2,4.256,9.895,89.6,-3.19
TbCuSb2,4.244,9.846,88.7,-3.16
HoCuSb2,4.234,9.777,87.6,-3.09
ErCuSb2,4.224,9.751,87.0,-3.03
TmCuSb2,4.220,9.730,86.6,-2.92

LFe2 (P6_3/mmc), L = Eu, Tb, Ho, Er, Tm, Yb and Lu (±5 kJ/mol per atom)

compound,a (Å),c (Å),energy of formation (kJ/mol)
EuFe2,5.261,8.582,85
TbFe2,5.182,8.452,-12
HoFe2,5.151,8.393,-19
ErFe2,5.137,8.369,-23
TmFe2,5.123,8.346,-27
YbFe2,5.118,8.345,35
LuFe2,5.098,8.304,-30